## Numbers of Se neighbours of Ba, 253 sites with Se alone (computed, from a machine-learned potential)

neighbours  share
8           40%
9           25%
12          15%
10          8%
7           7%
4           4%
other       2%


## Numbers of O neighbours of Be, 665 sites with O alone

| neighbours | share |
| --- | --- |
| 4 | 88% |
| 3 | 8% |
| 6 | 3% |
| other | 1% |


## Numbers of S neighbours of Be, 21 sites with S alone

| neighbours | share |
| --- | --- |
| 4 | 90% |
| 3 | 10% |